Ge3N4 with nitrides of the alkaline earth metals (computed, from a machine-learned potential, ±11 kcal/mol)

element: Mg, Ca, Sr
reaction: 7 Mg3N2 + Ge3N4 → 3 Mg7GeN6, 7 Ca3N2 + Ge3N4 → 3 Ca7GeN6, 7 Sr3N2 + Ge3N4 → 3 Sr7GeN6
energy per formula unit of product (kcal/mol): 12, -48, -60
change in volume (%): -4.2, -11.2, -12.0

Polymorphs of NF2 (±1.9 kJ/mol)

A) P-1, 45.2 Å³ per formula unit, energy above the lowest 0.0 kJ/mol; a = 4.246 Å, b = 6.739 Å, c = 6.897 Å, α = 66.4 °, β = 90.0 °, γ = 90.0 °
   N: 2 F at 1.35 Å
   F: 1 N at 1.35 Å

B) P1, 46.9 Å³ per formula unit, energy above the lowest 1.2 kJ/mol; a = 3.381 Å, b = 7.447 Å, c = 7.473 Å, α = 88.1 °, β = 86.4 °, γ = 89.6 °
   N: 2 F at 1.35 Å
   F: 1 N at 1.35 Å

Crystal structures (±3 kJ/mol per atom)

SbPNO5F
Space group C2 (No. 5), 36 atoms in the conventional cell
Cell: a = 8.905 Å, b = 15.178 Å, c = 6.297 Å, β = 134.92 °
Sb ×2 at 0.0000 0.7918 0.5000; neighbours 1 F at 1.85 Å, 4 O at 2.06 Å
Sb ×2 at 0.5000 0.7069 0.5000; neighbours 1 F at 1.89 Å, 4 O at 2.15 Å
P ×2 at 0.0000 0.7374 0.0000; neighbours 4 O at 1.52–1.56 Å
P ×2 at 0.5000 0.7379 0.0000; neighbours 4 O at 1.52–1.56 Å
N ×4 at 0.7799 0.5272 0.2828; neighbours 1 O at 1.10 Å
O ×4 at 0.0766 0.7999 0.2583; neighbours 1 P at 1.56 Å, 1 Sb at 2.06 Å
O ×4 at 0.6820 0.7998 0.1052; neighbours 1 P at 1.56 Å, 1 Sb at 2.07 Å
O ×4 at 0.4147 0.6789 0.7400; neighbours 1 P at 1.52 Å, 1 Sb at 2.16 Å
O ×4 at 0.8232 0.6797 0.9094; neighbours 1 P at 1.52 Å, 1 Sb at 2.15 Å
O ×4 at 0.1421 0.5288 0.7960; neighbours 1 N at 1.10 Å
F ×2 at 0.0000 0.9137 0.5000; neighbours 1 Sb at 1.85 Å
F ×2 at 0.5000 0.5822 0.5000; neighbours 1 Sb at 1.89 Å
Volume 150.7 Å³ per formula unit, formation energy -1267 kJ/mol

---

ZrP2N3O8F
Space group C2 (No. 5), 60 atoms in the conventional cell
Cell: a = 18.234 Å, b = 6.590 Å, c = 9.375 Å, β = 120.29 °
Zr ×4 at 0.1320 0.3693 0.3357; neighbours 1 F at 1.90 Å, 5 O at 2.05–2.15 Å
P ×4 at 0.1486 0.8774 0.4415; neighbours 4 O at 1.51–1.62 Å
P ×4 at 0.0907 0.4351 0.9185; neighbours 3 O at 1.45–1.49 Å
N ×2 at 0.0000 0.8418 0.0000
N ×4 at 0.1976 0.0862 0.8659; neighbours 1 O at 1.15 Å
N ×4 at 0.0133 0.9032 0.4513; neighbours 1 N at 1.23 Å, 1 O at 1.39 Å
N ×2 at 0.5000 0.9639 0.5000
O ×4 at 0.1484 0.1073 0.9073; neighbours 1 N at 1.15 Å
O ×4 at 0.1393 0.5569 0.8671; neighbours 1 P at 1.45 Å
O ×4 at 0.1181 0.3967 0.0945; neighbours 1 P at 1.48 Å, 1 Zr at 2.15 Å
O ×4 at 0.2403 0.8776 0.5783; neighbours 1 P at 1.51 Å, 1 Zr at 2.05 Å
O ×4 at 0.1257 0.0549 0.3247; neighbours 1 P at 1.51 Å, 1 Zr at 2.07 Å
O ×4 at 0.1210 0.6806 0.3468; neighbours 1 P at 1.51 Å, 1 Zr at 2.07 Å
O ×4 at 0.1017 0.9017 0.5483; neighbours 1 N at 1.39 Å, 1 P at 1.62 Å
O ×4 at 0.0031 0.3632 0.7997; neighbours 1 P at 1.49 Å, 1 Zr at 2.13 Å
F ×4 at 0.1536 0.3440 0.5560; neighbours 1 Zr at 1.90 Å
Volume 243.2 Å³ per formula unit, formation energy -2100 kJ/mol

---

ZrP2N4O8F2
Space group P-1 (No. 2), 17 atoms in the conventional cell
Cell: a = 5.344 Å, b = 5.344 Å, c = 11.760 Å, α = 91.37 °, β = 100.93 °, γ = 119.95 °
Zr ×1 at 0.5000 0.5000 0.0000; neighbours 4 O at 2.01 Å, 2 F at 2.14 Å
P ×2 at 0.9410 0.2063 0.1570; neighbours 3 O at 1.44–1.53 Å, 1 F at 1.68 Å
N ×2 at 0.7882 0.6159 0.4268
N ×2 at 0.3364 0.9211 0.2748; neighbours 1 O at 1.15 Å
O ×2 at 0.1742 0.3707 0.0869; neighbours 1 P at 1.53 Å, 1 Zr at 2.01 Å
O ×2 at 0.7106 0.9071 0.0871; neighbours 1 P at 1.53 Å, 1 Zr at 2.02 Å
O ×2 at 0.0314 0.2339 0.2822; neighbours 1 P at 1.44 Å
O ×2 at 0.4228 0.9274 0.3724; neighbours 1 N at 1.15 Å
F ×2 at 0.7457 0.3730 0.1265; neighbours 1 P at 1.68 Å, 1 Zr at 2.14 Å
Volume 283.0 Å³ per formula unit, formation energy -1798 kJ/mol

---

Rb2SbN2O6F3
Space group P2_1 (No. 4), 56 atoms in the conventional cell
Cell: a = 10.808 Å, b = 7.427 Å, c = 11.503 Å, β = 104.63 °
Rb ×2 at 0.5653 0.2547 0.6320; neighbours 5 F at 2.86–3.30 Å, 6 O at 2.87–3.29 Å
Rb ×2 at 0.1460 0.9931 0.9887; neighbours 4 F at 2.75–2.95 Å, 6 O at 2.88–3.40 Å
Rb ×2 at 0.4538 0.7441 0.8508; neighbours 3 F at 2.86–2.98 Å, 8 O at 2.91–3.47 Å
Rb ×2 at 0.1349 0.9475 0.5673; neighbours 4 F at 2.79–3.29 Å, 6 O at 2.88–3.17 Å
Sb ×2 at 0.7233 0.7586 0.6727; neighbours 3 F at 1.93–1.96 Å
Sb ×2 at 0.1106 0.5446 0.7984; neighbours 3 F at 1.93–1.95 Å
N ×2 at 0.3883 0.1933 0.8378; neighbours 3 O at 1.25 Å
N ×2 at 0.2420 0.4546 0.5644; neighbours 3 O at 1.23–1.27 Å
N ×2 at 0.7417 0.0043 0.9269; neighbours 3 O at 1.24–1.26 Å
N ×2 at 0.9262 0.2074 0.7268; neighbours 3 O at 1.24–1.27 Å
O ×2 at 0.4272 0.3521 0.8485; neighbours 1 N at 1.25 Å, 3 Rb at 2.93–3.47 Å
O ×2 at 0.6611 0.9946 0.8272; neighbours 1 N at 1.26 Å, 2 Rb at 2.94–2.98 Å
O ×2 at 0.3625 0.1178 0.7373; neighbours 1 N at 1.25 Å, 3 Rb at 2.94–3.12 Å
O ×2 at 0.1503 0.3500 0.5409; neighbours 1 N at 1.23 Å, 2 Rb at 3.01–3.10 Å
O ×2 at 0.6671 0.9353 0.4855; neighbours 1 N at 1.27 Å, 2 Rb at 2.87–3.26 Å
O ×2 at 0.2476 0.5815 0.6365; neighbours 1 N at 1.25 Å, 2 Rb at 3.00–3.12 Å
O ×2 at 0.3764 0.1077 0.9286; neighbours 1 N at 1.26 Å, 3 Rb at 2.88–3.03 Å
O ×2 at 0.7300 0.1253 0.9997; neighbours 1 N at 1.26 Å, 2 Rb at 3.03–3.07 Å
O ×2 at 0.8314 0.8956 0.9538; neighbours 1 N at 1.24 Å, 2 Rb at 3.06–3.40 Å
O ×2 at 0.9161 0.3289 0.8011; neighbours 1 N at 1.27 Å, 1 Rb at 2.93 Å
O ×2 at 0.0279 0.1215 0.7431; neighbours 1 N at 1.24 Å, 2 Rb at 2.88–2.95 Å
O ×2 at 0.8357 0.1781 0.6377; neighbours 1 N at 1.24 Å, 2 Rb at 2.96–3.17 Å
F ×2 at 0.6765 0.5865 0.7841; neighbours 1 Sb at 1.96 Å, 3 Rb at 2.91–3.08 Å
F ×2 at 0.6817 0.5647 0.5562; neighbours 1 Sb at 1.94 Å, 3 Rb at 2.85–3.30 Å
F ×2 at 0.5429 0.8156 0.6306; neighbours 1 Sb at 1.93 Å, 3 Rb at 2.98–3.27 Å
F ×2 at 0.0046 0.6659 0.8859; neighbours 1 Sb at 1.93 Å, 2 Rb at 2.75–2.95 Å
F ×2 at 0.9807 0.6127 0.6542; neighbours 1 Sb at 1.95 Å, 2 Rb at 2.82–3.29 Å
F ×2 at 0.1821 0.7841 0.7922; neighbours 1 Sb at 1.95 Å, 3 Rb at 2.79–2.86 Å
Volume 223.4 Å³ per formula unit, formation energy -1967 kJ/mol

Polymorphs of NSF (±7 meV/atom)

a) P-42_1c, 42.9 Å³ per formula unit, relative energy 23 meV/atom
   S: 2 N at 1.54–1.65 Å, 1 F at 1.61 Å
   N: 2 S at 1.54–1.65 Å
   F: 1 S at 1.61 Å
b) R-3, 45.0 Å³ per formula unit, relative energy 0 meV/atom
   S: 2 N at 1.59 Å, 1 F at 1.62 Å
   N: 2 S at 1.59 Å
   F: 1 S at 1.62 Å